## Crystal structures (computed, from a machine-learned potential, ±0.05 eV/atom)

K3S3O5
Space group P2_1/c (No. 14), 88 atoms in the conventional cell
Cell: a = 9.195 Å, b = 5.809 Å, c = 31.629 Å, β = 94.31 °
K ×4 at 0.0271 0.7391 0.6573; neighbours 5 O at 2.71–3.11 Å, 2 S at 3.02–3.26 Å
K ×4 at 0.4101 0.1397 0.5913; neighbours 4 O at 2.61–2.70 Å, 2 S at 3.19–3.23 Å
K ×4 at 0.8097 0.1107 0.7230; neighbours 5 O at 2.59–2.88 Å, 1 S at 3.27 Å
K ×4 at 0.9863 0.1742 0.5542; neighbours 6 O at 2.63–3.36 Å, 2 S at 3.22–3.45 Å
K ×4 at 0.7050 0.6814 0.5334; neighbours 4 O at 2.71–3.11 Å, 4 S at 3.21–3.54 Å
K ×4 at 0.4917 0.6138 0.6821; neighbours 7 O at 2.67–3.11 Å
S ×4 at 0.3325 0.8219 0.5105; neighbours 1 S at 2.02 Å, 5 K at 3.19–3.54 Å
S ×4 at 0.1485 0.2647 0.6763; neighbours 1 O at 1.57 Å, 1 S at 2.07 Å, 1 K at 3.02 Å
S ×4 at 0.7420 0.3914 0.6235; neighbours 3 O at 1.46 Å, 1 S at 2.02 Å
S ×4 at 0.7490 0.0446 0.6203; neighbours 1 S at 2.02 Å, 5 K at 3.22–3.46 Å
S ×4 at 0.1880 0.6895 0.5492; neighbours 3 O at 1.47 Å, 1 S at 2.02 Å
S ×4 at 0.3288 0.1111 0.7080; neighbours 3 O at 1.46 Å, 1 S at 2.07 Å
O ×4 at 0.0402 0.7286 0.5294; neighbours 1 S at 1.47 Å, 4 K at 2.70–3.36 Å
O ×4 at 0.2192 0.4421 0.5534; neighbours 1 S at 1.47 Å, 3 K at 2.65–2.97 Å
O ×4 at 0.2052 0.8079 0.5904; neighbours 1 S at 1.47 Å, 3 K at 2.69–3.09 Å
O ×4 at 0.6008 0.4710 0.6036; neighbours 1 S at 1.47 Å, 3 K at 2.61–2.87 Å
O ×4 at 0.7584 0.4639 0.6679; neighbours 1 S at 1.46 Å, 3 K at 2.67–2.98 Å
O ×4 at 0.8616 0.4852 0.6001; neighbours 1 S at 1.47 Å, 3 K at 2.63–2.71 Å
O ×4 at 0.3713 0.2589 0.7441; neighbours 1 S at 1.46 Å, 3 K at 2.70–3.11 Å
O ×4 at 0.4371 0.1051 0.6763; neighbours 1 S at 1.47 Å, 3 K at 2.69–3.00 Å
O ×4 at 0.2886 0.8781 0.7203; neighbours 1 S at 1.46 Å, 3 K at 2.59–3.11 Å
O ×4 at 0.9440 0.8620 0.7881; neighbours 1 S at 1.57 Å, 3 K at 2.73–2.79 Å
Volume 210.6 Å³ per formula unit, formation energy -1.681 eV/atom

Rh5B4
Space group P6_3/mmc (No. 194), 18 atoms in the conventional cell
Cell: a = 3.293 Å, c = 20.318 Å
B ×4 at 0.6667 0.3333 0.0869; neighbours 7 Rh at 2.06–2.73 Å
B ×4 at 0.6667 0.3333 0.3034; neighbours 6 Rh at 2.15–2.19 Å
Rh ×4 at 0.0000 0.0000 0.8523; neighbours 6 B at 2.15–2.27 Å, 12 Rh at 2.79–3.29 Å
Rh ×4 at 0.6667 0.3333 0.9527; neighbours 4 B at 2.06–2.73 Å, 12 Rh at 2.70–3.29 Å
Rh ×2 at 0.6667 0.3333 0.7500; neighbours 6 B at 2.19 Å, 12 Rh at 2.82–3.29 Å
Volume 95.4 Å³ per formula unit, formation energy -0.334 eV/atom

Hf2TiNi3
Space group Fddd (No. 70), 192 atoms in the conventional cell, origin choice 2
Cell: a = 8.805 Å, b = 12.606 Å, c = 26.078 Å
Hf ×16 at 0.6250 0.1250 0.7845; neighbours 8 Ni at 2.66–2.71 Å, 8 Hf at 3.19–4.25 Å, 1 Ti at 4.16 Å
Hf ×16 at 0.8750 0.6558 0.3750; neighbours 8 Ni at 2.55–2.77 Å, 4 Ti at 2.76–3.54 Å, 6 Hf at 3.25–3.97 Å
Hf ×32 at 0.6104 0.8740 0.8004; neighbours 8 Ni at 2.58–2.97 Å, 4 Ti at 2.84–3.20 Å, 6 Hf at 3.19–4.15 Å
Ti ×8 at 0.8750 0.8750 0.3750; neighbours 6 Hf at 2.76–2.84 Å, 8 Ni at 2.97–3.11 Å
Ti ×8 at 0.3750 0.8750 0.3750; neighbours 8 Ni at 2.59–2.69 Å, 8 Hf at 3.04–4.16 Å
Ti ×16 at 0.6250 0.6250 0.7929; neighbours 8 Ni at 2.51–2.70 Å, 6 Hf at 3.09–3.20 Å
Ni ×32 at 0.3736 0.7450 0.7801; neighbours 3 Ti at 2.51–2.97 Å, 5 Hf at 2.58–2.72 Å, 3 Ni at 2.73–2.98 Å
Ni ×32 at 0.3656 0.2392 0.7954; neighbours 2 Ti at 2.56–2.69 Å, 6 Hf at 2.70–2.97 Å, 4 Ni at 2.78–2.98 Å
Ni ×32 at 0.1635 0.7321 0.3771; neighbours 5 Hf at 2.55–2.72 Å, 3 Ti at 2.59–3.11 Å, 3 Ni at 2.78–2.81 Å
Volume 90.5 Å³ per formula unit, formation energy -0.407 eV/atom

---

## KRS2, R = La, Ce, Pr, Nd, Sm, Eu, Tb, Dy, Ho and Er, space group R-3m (No. 166) (±0.03 eV per atom)

| compound | a (Å) | c (Å) | formation energy from the elements (eV per formula unit) |
| --- | --- | --- | --- |
| KLaS2 | 4.253 | 21.775 | -8.67 |
| KCeS2 | 4.201 | 21.771 | -8.64 |
| KPrS2 | 4.170 | 21.748 | -8.55 |
| KNdS2 | 4.142 | 21.759 | -8.57 |
| KSmS2 | 4.103 | 21.736 | -8.55 |
| KEuS2 | 4.086 | 21.753 | -7.64 |
| KTbS2 | 4.034 | 21.770 | -8.64 |
| KDyS2 | 4.029 | 21.704 | -8.70 |
| KHoS2 | 4.014 | 21.690 | -8.71 |
| KErS2 | 3.999 | 21.677 | -8.74 |

---

## Reaction energies between solids at 0 K

3 K2S + 2 LaF3 -> 6 KF + La2S3   -0.75 ± 0.4 eV
2 AgBr + CdSe -> Ag2Se + CdBr2   -0.14 ± 0.18 eV
Nd2S3 + Gd2Te3 -> Nd2Te3 + Gd2S3   -0.29 ± 0.3 eV